# Crystal structure (calculated, ±5 kJ/mol per atom)

### Na3Ru2H12C4O18
Space group P1 (No. 1), 78 atoms in the conventional cell
Cell: a = 9.407 Å, b = 9.553 Å, c = 9.735 Å, α = 70.13 °, β = 72.11 °, γ = 87.83 °
Na: neighbours 6 to 7 O at 2.29–3.02 Å
H: neighbours 1 O at 0.96–0.98 Å
Ru: neighbours 5 O at 2.01–2.31 Å, 1 Ru at 2.24 Å
C: neighbours 3 O at 1.24–1.31 Å
O: neighbours 0 to 1 C at 1.24–1.31 Å, 0 to 1 Ru at 2.01–2.31 Å, 0 to 2 Na at 2.29–3.02 Å, 0 to 2 H at 0.96–0.98 Å
Volume 390.4 Å³ per formula unit, formation energy −5092 kJ/mol